## Relaxed crystal structures (computed, from a machine-learned potential, ±6 kJ/mol per atom)

### PuIr4B4
Space group P4_2/n (No. 86), 18 atoms in the conventional cell, origin choice 2
Cell: a = 7.601 Å, c = 3.938 Å
Pu ×2 at 0.7500 0.7500 0.2500; neighbours 8 B at 2.86–3.14 Å, 12 Ir at 3.13–3.64 Å, 2 Pu at 3.94 Å
B ×8 at 0.4067 0.5263 0.3596; neighbours 1 B at 1.84 Å, 4 Ir at 2.08–2.15 Å, 2 Pu at 2.86–3.14 Å
Ir ×8 at 0.9079 0.1401 0.1395; neighbours 4 B at 2.08–2.15 Å, 6 Ir at 2.78–2.92 Å, 3 Pu at 3.13–3.64 Å
Volume 113.8 Å³ per formula unit, formation energy -389 kJ/mol

### MgZn3
Space group Pm-3m (No. 221), 4 atoms in the conventional cell
Cell: a = 4.016 Å
Mg ×1 at 0.5000 0.5000 0.5000; neighbours 12 Zn at 2.84 Å
Zn ×3 at 0.0000 0.0000 0.5000; neighbours 4 Mg at 2.84 Å, 8 Zn at 2.84 Å
Volume 64.8 Å³ per formula unit, formation energy -7 kJ/mol

### NdIr2
Space group Fd-3m (No. 227), 24 atoms in the conventional cell, origin choice 2
Cell: a = 7.588 Å
Nd ×8 at 0.8750 0.3750 0.3750; neighbours 12 Ir at 3.15 Å, 4 Nd at 3.29 Å
Ir ×16 at 0.5000 0.7500 0.7500; neighbours 6 Ir at 2.68 Å, 6 Nd at 3.15 Å
Volume 54.6 Å³ per formula unit, formation energy -212 kJ/mol

### ScTe
Space group P6_3/mmc (No. 194), 8 atoms in the conventional cell
Cell: a = 4.087 Å, c = 13.667 Å
Sc ×4 at 0.3333 0.6667 0.8802; neighbours 6 Te at 2.87–2.96 Å, 10 Sc at 3.56–4.09 Å
Te ×2 at 0.3333 0.6667 0.2500; neighbours 6 Sc at 2.96 Å
Te ×2 at 0.0000 0.0000 0.5000; neighbours 6 Sc at 2.87 Å
Volume 49.4 Å³ per formula unit, formation energy -253 kJ/mol

### Nd7V2BO17
Space group P2_1/c (No. 14), 108 atoms in the conventional cell
Cell: a = 6.834 Å, b = 17.709 Å, c = 13.535 Å, β = 113.85 °
Nd ×4 at 0.1996 0.7183 0.1707; neighbours 7 O at 2.30–2.51 Å
Nd ×4 at 0.2044 0.8765 0.4319; neighbours 8 O at 2.24–3.16 Å
Nd ×4 at 0.6812 0.5998 0.1886; neighbours 8 O at 2.28–2.92 Å
Nd ×4 at 0.2931 0.2705 0.1112; neighbours 9 O at 2.24–2.74 Å
Nd ×4 at 0.3075 0.4451 0.5297; neighbours 7 O at 2.32–2.64 Å
Nd ×4 at 0.1880 0.5171 0.2103; neighbours 7 O at 2.31–2.60 Å
Nd ×4 at 0.1781 0.6512 0.4210; neighbours 7 O at 2.26–2.61 Å
V ×4 at 0.7068 0.8002 0.1505; neighbours 4 O at 1.69–1.73 Å
V ×4 at 0.2495 0.9284 0.1916; neighbours 4 O at 1.68–1.74 Å
B ×4 at 0.2597 0.4258 0.0120; neighbours 3 O at 1.37–1.40 Å
O ×4 at 0.5484 0.8731 0.0802; neighbours 1 V at 1.71 Å, 2 Nd at 2.45–2.61 Å
O ×4 at 0.4134 0.3741 0.0105; neighbours 1 B at 1.40 Å, 3 Nd at 2.40–2.61 Å
O ×4 at 0.1062 0.7678 0.4830; neighbours 4 Nd at 2.24–2.50 Å
O ×4 at 0.0318 0.6285 0.2314; neighbours 4 Nd at 2.28–2.38 Å
O ×4 at 0.1074 0.9331 0.0540; neighbours 1 V at 1.72 Å, 3 Nd at 2.53–2.64 Å
O ×4 at 0.3559 0.8445 0.2445; neighbours 1 V at 1.68 Å, 3 Nd at 2.51–3.16 Å
O ×4 at 0.1999 0.1397 0.1311; neighbours 4 Nd at 2.34–2.45 Å
O ×4 at 0.5663 0.7302 0.1832; neighbours 1 V at 1.73 Å, 3 Nd at 2.43–2.65 Å
O ×4 at 0.3267 0.5329 0.4017; neighbours 4 Nd at 2.32–2.39 Å
O ×4 at 0.4325 0.0019 0.2187; neighbours 1 V at 1.74 Å, 3 Nd at 2.39–2.53 Å
O ×4 at 0.1046 0.3247 0.2276; neighbours 1 V at 1.69 Å, 2 Nd at 2.51–2.59 Å
O ×4 at 0.3040 0.6030 0.1172; neighbours 4 Nd at 2.31–2.37 Å
O ×4 at 0.0900 0.9563 0.2528; neighbours 1 V at 1.69 Å, 3 Nd at 2.41–2.92 Å
O ×4 at 0.1672 0.4131 0.0837; neighbours 1 B at 1.37 Å, 3 Nd at 2.48–2.65 Å
O ×4 at 0.7976 0.5177 0.0638; neighbours 1 B at 1.37 Å, 3 Nd at 2.50–2.60 Å
O ×4 at 0.3923 0.7158 0.3599; neighbours 3 Nd at 2.24–2.36 Å
O ×4 at 0.1618 0.2673 0.4238; neighbours 1 V at 1.70 Å, 2 Nd at 2.42–2.44 Å
Volume 374.5 Å³ per formula unit, formation energy -8920 kJ/mol

### Cr3O5
Space group P1 (No. 1), 8 atoms in the conventional cell
Cell: a = 4.698 Å, b = 5.160 Å, c = 5.238 Å, α = 113.54 °, β = 115.77 °, γ = 92.00 °
Cr ×1 at 0.1456 0.4416 0.2341; neighbours 5 O at 1.75–2.01 Å
Cr ×1 at 0.7896 0.5309 0.6938; neighbours 5 O at 1.85–2.02 Å, 1 Cr at 2.55 Å
Cr ×1 at 0.7331 0.9879 0.3805; neighbours 5 O at 1.90–1.98 Å, 1 Cr at 2.55 Å
O ×1 at 0.8753 0.7129 0.1229; neighbours 3 Cr at 1.90–2.01 Å
O ×1 at 0.5251 0.7313 0.4817; neighbours 3 Cr at 1.83–1.98 Å
O ×1 at 0.0251 0.2480 0.8246; neighbours 3 Cr at 1.76–2.02 Å
O ×1 at 0.4245 0.2181 0.4160; neighbours 3 Cr at 1.85–1.96 Å
O ×1 at 0.8820 0.3303 0.3457; neighbours 3 Cr at 1.75–1.98 Å
Volume 101.4 Å³ per formula unit, formation energy -1395 kJ/mol

### SO3
Space group P2_1/c (No. 14), 16 atoms in the conventional cell
Cell: a = 6.072 Å, b = 4.018 Å, c = 8.925 Å, β = 109.64 °
S ×4 at 0.8217 0.5241 0.7057; neighbours 4 O at 1.40–1.62 Å
O ×4 at 0.2825 0.3059 0.4378; neighbours 1 S at 1.40 Å
O ×4 at 0.7047 0.1449 0.2938; neighbours 1 S at 1.40 Å
O ×4 at 0.9963 0.7265 0.3328; neighbours 2 S at 1.61 Å
Volume 51.3 Å³ per formula unit, formation energy -468 kJ/mol

### BaBi2Ti2O
Space group P4/mmm (No. 123), 6 atoms in the conventional cell
Cell: a = 4.113 Å, c = 8.263 Å
Ba ×1 at 0.0000 0.0000 0.5000; neighbours 8 Bi at 3.56 Å, 4 Ba at 4.11 Å, 8 Ti at 4.62 Å
Ti ×2 at 0.5000 0.0000 0.0000; neighbours 2 O at 2.06 Å, 4 Ti at 2.91 Å, 4 Bi at 2.93 Å, 4 Ba at 4.62 Å
Bi ×2 at 0.5000 0.5000 0.2525; neighbours 4 Ti at 2.93 Å, 4 Ba at 3.56 Å
O ×1 at 0.0000 0.0000 0.0000; neighbours 4 Ti at 2.06 Å
Volume 139.8 Å³ per formula unit, formation energy -811 kJ/mol